# Crystal structures of ZnCuBiO5 (calculated, machine-learned potential, ±5 kJ/mol)

A) P2_1/c, 101.2 Å³ per formula unit, energy above the lowest 21.7 kJ/mol
   Zn: 4 O at 1.91–2.05 Å
   Cu: 4 O at 1.82–1.87 Å
   Bi: 6 O at 2.06–2.16 Å
   O: 0 to 1 Cu at 1.82–1.87 Å, 0 to 1 Zn at 1.91–2.05 Å, 1 to 2 Bi at 2.06–2.16 Å

B) P1, 94.7 Å³ per formula unit, energy above the lowest 0.0 kJ/mol
   Zn: 4 to 6 O at 1.91–2.34 Å
   Cu: 4 to 6 O at 1.78–2.44 Å
   Bi: 5 to 8 O at 2.03–2.82 Å
   O: 0 to 2 Cu at 1.78–2.44 Å, 0 to 2 Bi at 2.03–2.82 Å, 0 to 2 Zn at 1.91–2.34 Å, 0 to 1 O at 1.35–1.39 Å

---

# Crystal structures of ZnBi3 (±3 kJ/mol)

a) I4/mmm, 111.5 Å³ per formula unit, energy above the lowest 0.0 kJ/mol
   Zn: 8 Bi at 3.32 Å
   Bi: 4 Zn at 3.32 Å, 8 Bi at 3.32–3.68 Å
   Bi: 8 Bi at 3.32 Å

b) Pm-3m, 111.4 Å³ per formula unit, energy above the lowest 3.7 kJ/mol
   Bi: 8 Bi at 3.40 Å

---

# Relaxed crystal structures (±0.7 kcal/mol per atom)

Zn2Bi3O8
Space group C2 (No. 5), 26 atoms in the conventional cell
Cell: a = 10.154 Å, b = 6.913 Å, c = 5.726 Å, β = 113.91 °
Zn ×4 at 0.1665 0.5015 0.1365; neighbours 4 O at 1.96–2.07 Å
Bi ×2 at 0.0000 0.0036 0.0000; neighbours 6 O at 2.29–2.38 Å
Bi ×2 at 0.0000 0.2753 0.5000; neighbours 6 O at 2.15–2.45 Å
Bi ×2 at 0.0000 0.7369 0.5000; neighbours 6 O at 2.06–2.17 Å
O ×4 at 0.8767 0.5115 0.2495; neighbours 1 Zn at 2.07 Å, 2 Bi at 2.14–2.20 Å
O ×4 at 0.3796 0.4806 0.2766; neighbours 1 Zn at 1.99 Å, 3 Bi at 2.17–2.45 Å
O ×4 at 0.1142 0.7388 0.2728; neighbours 1 Zn at 1.98 Å, 2 Bi at 2.06–2.38 Å
O ×4 at 0.1131 0.2601 0.2539; neighbours 1 Zn at 1.96 Å, 2 Bi at 2.15–2.29 Å
Volume 183.7 Å³ per formula unit, formation energy -319 kcal/mol

---

ZnBi12O20
Space group C2 (No. 5), 66 atoms in the conventional cell
Cell: a = 14.061 Å, b = 10.057 Å, c = 9.952 Å, β = 133.92 °
Zn ×2 at 0.5000 0.4951 0.5000; neighbours 4 O at 1.98–2.01 Å
Bi ×4 at 0.6779 0.1745 0.1735; neighbours 5 O at 2.07–2.66 Å
Bi ×4 at 0.9980 0.6919 0.6703; neighbours 5 O at 2.06–2.67 Å
Bi ×4 at 0.1849 0.9957 0.3720; neighbours 5 O at 2.03–2.37 Å
Bi ×4 at 0.1647 0.0078 0.9717; neighbours 5 O at 2.07–2.68 Å
Bi ×4 at 0.0183 0.3222 0.6925; neighbours 5 O at 2.05–2.58 Å
Bi ×4 at 0.8186 0.3255 0.8041; neighbours 5 O at 2.07–2.55 Å
O ×4 at 0.8087 0.1880 0.1236; neighbours 3 Bi at 2.19–2.22 Å
O ×4 at 0.3165 0.3116 0.5091; neighbours 3 Bi at 2.20–2.27 Å
O ×4 at 0.2559 0.6300 0.7563; neighbours 3 Bi at 2.07–2.43 Å
O ×4 at 0.0079 0.2521 0.1412; neighbours 3 Bi at 2.05–2.55 Å
O ×4 at 0.6277 0.0113 0.3736; neighbours 3 Bi at 2.03–2.53 Å
O ×4 at 0.1402 0.4840 0.8922; neighbours 3 Bi at 2.07–2.67 Å
O ×4 at 0.4817 0.2499 0.1127; neighbours 3 Bi at 2.06–2.50 Å
O ×4 at 0.2460 0.8671 0.2641; neighbours 3 Bi at 2.07–2.68 Å
O ×4 at 0.6120 0.3861 0.7297; neighbours 1 Zn at 1.98 Å, 3 Bi at 2.32–2.53 Å
O ×4 at 0.1082 0.1049 0.4789; neighbours 1 Zn at 2.01 Å, 3 Bi at 2.26–2.66 Å
Volume 506.9 Å³ per formula unit, formation energy -865 kcal/mol

---

# Relaxed crystal structure (±0.03 eV per atom)

ZnBi2P2O10
Space group Cc (No. 9), 60 atoms in the conventional cell
Cell: a = 7.707 Å, b = 14.310 Å, c = 7.900 Å, β = 115.97 °
Zn ×4 at 0.5004 0.1288 0.4970; neighbours 6 O at 2.01–2.32 Å
Bi ×4 at 0.1163 0.2265 0.7086; neighbours 7 O at 2.11–2.91 Å
Bi ×4 at 0.8634 0.0143 0.2963; neighbours 7 O at 2.18–2.57 Å
P ×4 at 0.3672 0.0702 0.0337; neighbours 4 O at 1.51–1.57 Å
P ×4 at 0.8416 0.1937 0.9545; neighbours 4 O at 1.52–1.55 Å
O ×4 at 0.9501 0.9049 0.1042; neighbours 1 O at 1.50 Å, 3 Bi at 2.22–2.51 Å
O ×4 at 0.2675 0.3690 0.9474; neighbours 1 O at 1.50 Å, 1 Zn at 2.26 Å, 3 Bi at 2.35–2.91 Å
O ×4 at 0.0331 0.2145 0.9424; neighbours 1 P at 1.55 Å, 1 Bi at 2.21 Å, 1 Zn at 2.32 Å
O ×4 at 0.2004 0.3552 0.2770; neighbours 1 P at 1.52 Å, 1 Zn at 2.08 Å, 1 Bi at 2.57 Å
O ×4 at 0.5429 0.9925 0.5609; neighbours 1 P at 1.56 Å, 1 Zn at 2.01 Å, 1 Bi at 2.36 Å
O ×4 at 0.7765 0.2895 0.9952; neighbours 1 P at 1.54 Å, 1 Zn at 2.08 Å, 1 Bi at 2.50 Å
O ×4 at 0.8856 0.1282 0.1236; neighbours 1 P at 1.54 Å, 1 Bi at 2.18 Å
O ×4 at 0.1913 0.9918 0.4564; neighbours 1 P at 1.51 Å, 1 Bi at 2.30 Å
O ×4 at 0.3582 0.1471 0.8883; neighbours 1 P at 1.57 Å, 1 Bi at 2.11 Å
O ×4 at 0.4064 0.1218 0.2146; neighbours 1 P at 1.52 Å, 1 Zn at 2.02 Å, 1 Bi at 2.72 Å
Volume 195.8 Å³ per formula unit, formation energy -26.88 eV per formula unit

---

# Crystal structures of ZnBiVO5 (±1.2 kcal/mol)

a) P2_1/c, 110.5 Å³ per formula unit, energy above the lowest 0.0 kcal/mol; a = 5.247 Å, b = 11.662 Å, c = 7.829 Å, β = 112.6 °
   V (0.314, 0.649, 0.028): 4 O at 1.69–1.75 Å
   Zn (0.949, 0.917, 0.827): 6 O at 2.01–2.22 Å
   Bi (0.428, 0.093, 0.817): 6 O at 2.13–2.82 Å
   O (0.755, 0.075, 0.674): 1 V at 1.72 Å, 1 Zn at 2.22 Å, 1 Bi at 2.39 Å
   O (0.209, 0.932, 0.677): 1 V at 1.75 Å, 1 Zn at 2.12 Å, 1 Bi at 2.25 Å
   O (0.343, 0.174, 0.372): 1 V at 1.69 Å, 1 Zn at 2.01 Å, 1 Bi at 2.82 Å
   O (0.734, 0.525, 0.481): 2 Zn at 2.06–2.16 Å, 2 Bi at 2.13–2.21 Å
   O (0.827, 0.284, 0.511): 1 V at 1.71 Å, 1 Zn at 2.06 Å, 1 Bi at 2.51 Å

b) Pbca, 109.8 Å³ per formula unit, energy above the lowest 4.5 kcal/mol; a = 5.462 Å, b = 15.099 Å, c = 10.654 Å
   V (0.431, 0.087, 0.380): 4 O at 1.66–1.77 Å
   Zn (0.925, 0.960, 0.361): 5 O at 2.01–2.19 Å
   Bi (0.545, 0.734, 0.850): 5 O at 2.12–2.55 Å
   O (0.310, 0.175, 0.288): 1 V at 1.77 Å, 2 Bi at 2.16–2.47 Å
   O (0.822, 0.548, 0.042): 1 V at 1.72 Å, 2 Zn at 2.01–2.19 Å
   O (0.877, 0.666, 0.800): 1 Zn at 2.02 Å, 2 Bi at 2.12–2.16 Å
   O (0.087, 0.005, 0.202): 1 V at 1.74 Å, 2 Zn at 2.02–2.08 Å
   O (0.624, 0.370, 0.983): 1 V at 1.66 Å, 1 Bi at 2.55 Å

---

# Crystal structures of ZnCoBiO5

a) P2_1/c, 107.4 Å³ per formula unit, energy above the lowest 0.0 kcal/mol; a = 5.112 Å, b = 10.398 Å, c = 8.303 Å, β = 103.1 °
   Zn: 4 O at 1.95–1.99 Å
   Co: 5 O at 1.83–2.18 Å
   Bi: 6 O at 2.06–2.13 Å
   O: 0 to 2 Co at 1.83–2.18 Å, 1 to 2 Bi at 2.06–2.13 Å, 0 to 1 Zn at 1.95–1.99 Å

b) Pca2_1, 105.0 Å³ per formula unit, energy above the lowest 13.2 kcal/mol; a = 15.135 Å, b = 5.354 Å, c = 10.365 Å
   Zn: 4 to 5 O at 1.92–2.19 Å
   Co: 4 to 5 O at 1.70–1.97 Å
   Bi: 6 to 7 O at 2.07–2.83 Å
   O: 0 to 2 Co at 1.70–1.97 Å, 0 to 2 Bi at 2.07–2.83 Å, 0 to 2 Zn at 1.92–2.19 Å

---

# Crystal structures of Mg14ZnBi (±7 meV/atom)

1) Amm2, 360.7 Å³ per formula unit, relative energy 7 meV/atom
   Mg: 8 to 12 Mg at 3.11–3.33 Å, 0 to 2 Zn at 3.06–3.25 Å, 0 to 2 Bi at 3.14–3.20 Å
   Zn: 10 Mg at 3.06–3.25 Å, 2 Bi at 3.23 Å
   Bi: 10 Mg at 3.14–3.20 Å, 2 Zn at 3.23 Å
2) P-6m2, 358.5 Å³ per formula unit, relative energy 0 meV/atom
   Mg: 10 to 12 Mg at 3.09–3.24 Å, 0 to 2 Zn at 3.08–3.17 Å, 0 to 2 Bi at 3.17–3.25 Å
   Zn: 12 Mg at 3.08–3.17 Å
   Bi: 12 Mg at 3.17–3.25 Å

---

# Relaxed crystal structures (±0.05 eV per atom)

### ZnBi2O6
Space group Pmn2_1 (No. 31), 18 atoms in the conventional cell
Cell: a = 7.779 Å, b = 5.628 Å, c = 5.290 Å
Zn ×2; neighbours 6 O at 2.05–2.23 Å
Bi ×4; neighbours 6 O at 2.05–2.14 Å
O ×4; neighbours 2 Bi at 2.05–2.11 Å, 1 Zn at 2.09 Å
O ×4; neighbours 2 Bi at 2.07 Å, 1 Zn at 2.23 Å
O ×2; neighbours 1 Zn at 2.05 Å, 2 Bi at 2.14 Å
O ×2; neighbours 2 Bi at 2.10 Å, 1 Zn at 2.15 Å
Volume 115.8 Å³ per formula unit, formation energy -8.24 eV per formula unit

---

### SmNi4Cd
Space group F-43m (No. 216), 24 atoms in the conventional cell
Cell: a = 7.037 Å
Sm ×4; neighbours 12 Ni at 2.92 Å, 4 Cd at 3.05 Å
Cd ×4; neighbours 12 Ni at 2.92 Å, 4 Sm at 3.05 Å
Ni ×16; neighbours 6 Ni at 2.46–2.51 Å, 3 Cd at 2.92 Å, 3 Sm at 2.92 Å
Volume 87.1 Å³ per formula unit, formation energy -2.05 eV per formula unit

---

### Li4Co2MnO7
Space group Cm (No. 8), 56 atoms in the conventional cell
Cell: a = 9.518 Å, b = 2.805 Å, c = 17.166 Å, β = 96.49 °
Li ×2; neighbours 6 O at 1.97–2.28 Å
Li ×2; neighbours 6 O at 2.01–2.17 Å
Li ×2; neighbours 6 O at 1.95–2.13 Å
Li ×2; neighbours 6 O at 2.03–2.12 Å
Li ×2; neighbours 6 O at 2.01–2.46 Å
Li ×2; neighbours 6 O at 2.01–2.45 Å
Li ×2; neighbours 6 O at 1.99–2.10 Å
Li ×2; neighbours 6 O at 1.98–2.06 Å
Mn ×2; neighbours 6 O at 1.77–2.02 Å, 2 Mn at 2.80 Å
Mn ×2; neighbours 6 O at 1.93–2.15 Å, 2 Mn at 2.80 Å
Co ×2; neighbours 6 O at 1.78–1.97 Å
Co ×2; neighbours 6 O at 1.89–1.92 Å
Co ×2; neighbours 6 O at 1.90–1.97 Å
Co ×2; neighbours 6 O at 1.90–1.96 Å
O ×2; neighbours 1 Co at 1.90 Å, 2 Mn at 1.95 Å, 3 Li at 2.09–2.28 Å
O ×2; neighbours 1 Mn at 1.77 Å, 5 Li at 1.97–2.06 Å
O ×2; neighbours 2 Co at 1.88 Å, 4 Li at 1.95–2.13 Å
O ×2; neighbours 3 Co at 1.91–1.97 Å, 3 Li at 2.05–2.10 Å
O ×2; neighbours 3 Co at 1.91 Å, 3 Li at 2.01–2.12 Å
O ×2; neighbours 2 Mn at 1.93 Å, 1 Co at 1.97 Å, 3 Li at 2.10–2.45 Å
O ×2; neighbours 2 Co at 1.92 Å, 3 Li at 2.03 Å, 1 Mn at 2.15 Å
O ×2; neighbours 1 Co at 1.78 Å, 5 Li at 1.98–2.06 Å
O ×2; neighbours 3 Co at 1.89–1.93 Å, 3 Li at 2.09–2.17 Å
O ×2; neighbours 3 Co at 1.90–1.92 Å, 3 Li at 2.08–2.13 Å
O ×2; neighbours 2 Co at 1.92 Å, 3 Li at 2.02 Å, 1 Mn at 2.15 Å
O ×2; neighbours 2 Mn at 1.93 Å, 1 Co at 1.96 Å, 3 Li at 2.09–2.46 Å
O ×2; neighbours 2 Co at 1.91 Å, 3 Li at 2.01–2.10 Å, 1 Mn at 2.02 Å
O ×2; neighbours 2 Mn at 1.89 Å, 4 Li at 1.99–2.17 Å
Volume 113.8 Å³ per formula unit, formation energy -26.40 eV per formula unit